# Relaxed crystal structures (calculated, ±0.05 eV per atom)

### K2LiBP2O8
Space group P2_1/c (No. 14), 56 atoms in the conventional cell
Cell: a = 8.287 Å, b = 8.753 Å, c = 12.254 Å, β = 127.21 °
K ×4 at 0.7242 0.2759 0.1780; neighbours 9 O at 2.69–3.06 Å
K ×4 at 0.9426 0.7759 0.4144; neighbours 10 O at 2.55–3.50 Å
Li ×4 at 0.8092 0.5839 0.1186; neighbours 4 O at 1.90–1.99 Å
B ×4 at 0.4645 0.5867 0.6238; neighbours 4 O at 1.45–1.48 Å
P ×4 at 0.7934 0.9231 0.1095; neighbours 4 O at 1.50–1.58 Å
P ×4 at 0.5270 0.3942 0.8273; neighbours 4 O at 1.50–1.58 Å
O ×4 at 0.5506 0.2184 0.8093; neighbours 1 B at 1.46 Å, 1 P at 1.58 Å, 3 K at 2.73–3.49 Å
O ×4 at 0.7024 0.4442 0.9688; neighbours 1 P at 1.50 Å, 1 Li at 1.92 Å, 3 K at 2.79–3.47 Å
O ×4 at 0.5522 0.4585 0.7186; neighbours 1 B at 1.45 Å, 1 P at 1.57 Å, 2 K at 2.71–3.50 Å
O ×4 at 0.3208 0.4280 0.7884; neighbours 1 P at 1.50 Å, 1 Li at 1.99 Å, 2 K at 2.69–2.75 Å
O ×4 at 0.7402 0.0514 0.0018; neighbours 1 B at 1.48 Å, 1 P at 1.58 Å, 2 K at 2.93–2.98 Å
O ×4 at 0.9343 0.9923 0.2492; neighbours 1 P at 1.50 Å, 1 Li at 1.90 Å, 3 K at 2.74–3.06 Å
O ×4 at 0.8752 0.7829 0.0876; neighbours 1 P at 1.50 Å, 1 Li at 1.93 Å, 2 K at 2.55–2.78 Å
O ×4 at 0.5891 0.8730 0.0800; neighbours 1 B at 1.47 Å, 1 P at 1.56 Å, 2 K at 2.92–3.40 Å
Volume 177.0 Å³ per formula unit, formation energy -37.19 eV per formula unit

---

### Cu2Se
Space group F-43m (No. 216), 12 atoms in the conventional cell
Cell: a = 5.730 Å
Cu ×4 at 0.7500 0.2500 0.2500; neighbours 4 Cu at 2.48 Å, 6 Se at 2.87 Å
Cu ×4 at 0.5000 0.5000 0.5000; neighbours 4 Se at 2.48 Å, 4 Cu at 2.48 Å
Se ×4 at 0.7500 0.7500 0.2500; neighbours 10 Cu at 2.48–2.87 Å
Volume 47.0 Å³ per formula unit, formation energy -0.37 eV per formula unit

---

### Au3Zn
Space group I4_1/acd (No. 142), 64 atoms in the conventional cell, origin choice 2
Cell: a = 5.553 Å, c = 33.289 Å
Zn ×16 at 0.5000 0.2500 0.3076; neighbours 10 Au at 2.68–2.79 Å
Au ×16 at 0.6873 0.0627 0.3750; neighbours 2 Zn at 2.68 Å, 9 Au at 2.84–2.94 Å
Au ×16 at 0.0000 0.2500 0.4350; neighbours 4 Zn at 2.79 Å, 8 Au at 2.84–2.92 Å
Au ×16 at 0.2500 0.4998 0.5000; neighbours 4 Zn at 2.74 Å, 8 Au at 2.78–2.92 Å
Volume 64.2 Å³ per formula unit, formation energy -0.67 eV per formula unit

---

### Li
Space group P6_3/mmc (No. 194), 2 atoms in the conventional cell
Cell: a = 3.067 Å, c = 5.015 Å
Li ×2 at 0.3333 0.6667 0.2500; neighbours 12 Li at 3.07 Å
Volume 20.5 Å³ per formula unit, formation energy 0.00 eV per formula unit

---

### SiO2
Space group P4/nmm (No. 129), 144 atoms in the conventional cell, origin choice 2
Cell: a = 19.324 Å, c = 7.380 Å
Si ×16 at 0.4934 0.8941 0.4045; neighbours 4 O at 1.59–1.61 Å
Si ×16 at 0.6686 0.4424 0.0355; neighbours 4 O at 1.60 Å
Si ×16 at 0.1693 0.4423 0.2507; neighbours 4 O at 1.60 Å
O ×8 at 0.3708 0.6292 0.0000; neighbours 2 Si at 1.60 Å
O ×8 at 0.2500 0.4269 0.2225; neighbours 2 Si at 1.60 Å
O ×16 at 0.1442 0.9977 0.1148; neighbours 2 Si at 1.61 Å
O ×8 at 0.9568 0.5432 0.3416; neighbours 2 Si at 1.61 Å
O ×8 at 0.5747 0.4253 0.5000; neighbours 2 Si at 1.61 Å
O ×16 at 0.9662 0.6553 0.5440; neighbours 2 Si at 1.61 Å
O ×16 at 0.1514 0.9717 0.7666; neighbours 2 Si at 1.59 Å
O ×8 at 0.3727 0.1273 0.2076; neighbours 2 Si at 1.60 Å
O ×8 at 0.9287 0.2500 0.9813; neighbours 2 Si at 1.60 Å
Volume 57.4 Å³ per formula unit, formation energy -9.47 eV per formula unit

---

### KCaF3
Space group Pm-3m (No. 221), 5 atoms in the conventional cell
Cell: a = 4.404 Å
K ×1 at 0.0000 0.0000 0.0000; neighbours 12 F at 3.11 Å
Ca ×1 at 0.5000 0.5000 0.5000; neighbours 6 F at 2.20 Å
F ×3 at 0.5000 0.0000 0.5000; neighbours 2 Ca at 2.20 Å, 4 K at 3.11 Å
Volume 85.4 Å³ per formula unit, formation energy -18.48 eV per formula unit

* * *

# Relaxed crystal structures (±3 kJ/mol per atom)

### TlBaP3O9
Space group P2_12_12_1 (No. 19), 56 atoms in the conventional cell
Cell: a = 6.267 Å, b = 11.098 Å, c = 12.858 Å
Ba ×4 at 0.4111 0.8930 0.4245; neighbours 8 O at 2.68–3.24 Å
Tl ×4 at 0.3992 0.5190 0.3666; neighbours 6 O at 2.66–3.00 Å
P ×4 at 0.0811 0.2230 0.1805; neighbours 4 O at 1.48–1.60 Å
P ×4 at 0.1163 0.8533 0.1544; neighbours 4 O at 1.48–1.62 Å
P ×4 at 0.0875 0.5937 0.1365; neighbours 4 O at 1.48–1.61 Å
O ×4 at 0.0713 0.3336 0.2602; neighbours 2 P at 1.60–1.62 Å
O ×4 at 0.2020 0.7830 0.6344; neighbours 1 P at 1.48 Å, 2 Ba at 2.78–3.24 Å, 1 Tl at 2.90 Å
O ×4 at 0.4530 0.0510 0.5823; neighbours 1 P at 1.48 Å, 1 Ba at 2.69 Å, 1 Tl at 2.98 Å
O ×4 at 0.0984 0.7270 0.3960; neighbours 1 P at 1.49 Å, 2 Ba at 2.71–2.91 Å, 1 Tl at 3.00 Å
O ×4 at 0.1034 0.7281 0.0928; neighbours 2 P at 1.60 Å
O ×4 at 0.9491 0.5223 0.0663; neighbours 1 P at 1.48 Å, 1 Ba at 2.68 Å, 1 Tl at 2.78 Å
O ×4 at 0.3047 0.5474 0.1599; neighbours 1 P at 1.49 Å, 1 Ba at 2.70 Å, 1 Tl at 2.74 Å
O ×4 at 0.0463 0.1122 0.2578; neighbours 2 P at 1.60 Å
O ×4 at 0.3206 0.8639 0.2128; neighbours 1 P at 1.49 Å, 1 Tl at 2.66 Å, 1 Ba at 2.80 Å
Volume 223.6 Å³ per formula unit, formation energy -3454 kJ/mol

---

### Hg5Ga2Se8
Space group I-4m2 (No. 119), 30 atoms in the conventional cell
Cell: a = 8.319 Å, c = 11.456 Å
Ga ×4 at 0.5000 0.5000 0.2516; neighbours 4 Se at 2.41–2.45 Å
Hg ×2 at 0.5000 0.0000 0.7500; neighbours 4 Se at 2.63 Å
Hg ×8 at 0.7747 0.7747 0.0000; neighbours 4 Se at 2.59–2.71 Å
Se ×8 at 0.0000 0.7416 0.8463; neighbours 1 Ga at 2.41 Å, 2 Hg at 2.59 Å
Se ×8 at 0.0000 0.7640 0.3764; neighbours 1 Ga at 2.45 Å, 3 Hg at 2.63–2.71 Å
Volume 396.4 Å³ per formula unit, formation energy -636 kJ/mol